Co–Cl compounds (computed, machine-learned potential, ±3 kJ/mol per atom of the compound)

compound: CoCl2, CoCl6
Cl per Co: 2.00, 6.00
formation energy per Co (kJ/mol): -314, -296
formation energy per Cl (kJ/mol): -157, -49

CoCl2 + 2 Cl2 → CoCl6: 18 ± 13 kJ/mol, or 5 per Cl

* * *

Co–F compounds

compound,F per Co,formation energy per Co (kJ/mol),formation energy per F (kJ/mol)
CoF2,2.00,-673,-337
CoF3,3.00,-787,-262

2 CoF2 + F2 -> 2 CoF3: -229 ± 15 kJ/mol, or -114 per F

* * *

Cr–S compounds

compound,S per Cr,formation energy per Cr (kJ/mol),formation energy per S (kJ/mol)
Cr5S6,1.20,-179,-149
Cr3S4,1.33,-201,-151
Cr2S3,1.50,-221,-148

3 Cr5S6 + 2 S -> 5 Cr3S4: -334 ± 120 kJ/mol, or -167 per S
2 Cr3S4 + S → 3 Cr2S3: -121 ± 50 kJ/mol, or -121 per S

* * *

Cr–F compounds

compound	F per Cr	formation energy per Cr (kJ/mol)	formation energy per F (kJ/mol)
CrF2	2.00	-780	-390
Cr2F5	2.50	-962	-385
CrF3	3.00	-1148	-383
CrF4	4.00	-1190	-297
CrF5	5.00	-1210	-242

4 CrF2 + F2 → 2 Cr2F5: -730 ± 30 kJ/mol, or -365 per F
2 CrF3 + F2 → 2 CrF4: -83 ± 19 kJ/mol, or -42 per F
2 CrF4 + F2 -> 2 CrF5: -40 ± 20 kJ/mol, or -20 per F

* * *

Cr–Te compounds

| compound | Te per Cr | formation energy per Cr (kJ/mol) | formation energy per Te (kJ/mol) |
| --- | --- | --- | --- |
| Cr5Te6 | 1.20 | -65 | -54 |
| Cr3Te4 | 1.33 | -77 | -58 |
| Cr2Te3 | 1.50 | -85 | -57 |
| Cr5Te8 | 1.60 | -88 | -55 |
| CrTe2 | 2.00 | -86 | -43 |
| CrTe3 | 3.00 | -89 | -30 |

3 Cr5Te6 + 2 Te -> 5 Cr3Te4: -184 ± 130 kJ/mol, or -92 per Te
2 Cr3Te4 + Te -> 3 Cr2Te3: -51 ± 60 kJ/mol, or -51 per Te
5 Cr2Te3 + Te → 2 Cr5Te8: -26 ± 100 kJ/mol, or -26 per Te
CrTe2 + Te → CrTe3: -3 ± 15 kJ/mol, or -3 per Te

* * *

Cr–Cl compounds (±0.7 kcal/mol per atom of the compound)

compound	Cl per Cr	formation energy per Cr (kcal/mol)	formation energy per Cl (kcal/mol)
CrCl2	2.00	-96	-48
CrCl3	3.00	-132	-44